# Crystal structures (computed, from a machine-learned potential, ±0.05 eV/atom)

### PrAg2Ge2
Space group I4/mmm (No. 139), 10 atoms in the conventional cell
Cell: a = 4.255 Å, c = 10.921 Å
Pr ×2; neighbours 8 Ge at 3.24 Å, 8 Ag at 3.46 Å, 4 Pr at 4.26 Å
Ag ×4; neighbours 4 Ge at 2.62 Å, 4 Ag at 3.01 Å, 4 Pr at 3.46 Å
Ge ×4; neighbours 1 Ge at 2.42 Å, 4 Ag at 2.62 Å, 4 Pr at 3.24 Å
Volume 98.9 Å³ per formula unit, formation energy -0.491 eV/atom
Same arrangement of atoms: CaIr2Ge2, TmPd2Si2, LaMn2Si2, EuZn2Ge2

---

### AgPr3GeS7
Space group P6_3 (No. 173), 24 atoms in the conventional cell
Cell: a = 10.222 Å, c = 5.761 Å
Pr ×6; neighbours 8 S at 2.86–3.09 Å
Ag ×2; neighbours 3 S at 2.45 Å
Ge ×2; neighbours 4 S at 2.17–2.22 Å
S ×2; neighbours 1 Ge at 2.17 Å, 3 Pr at 3.02 Å
S ×6; neighbours 1 Ge at 2.22 Å, 3 Pr at 2.86–3.03 Å
S ×6; neighbours 1 Ag at 2.45 Å, 4 Pr at 2.90–3.09 Å
Volume 260.7 Å³ per formula unit, formation energy -1.702 eV/atom
Same arrangement of atoms: CuSm3GeSe7, CuNd3GeS7, AgLa3SnSe7, CuPr3GeSe7

---

# Crystal structures (±0.05 eV per atom)

### TmAgGe
Space group P-62m (No. 189), 9 atoms in the conventional cell
Cell: a = 7.022 Å, c = 4.139 Å
Tm ×3 at 0.4164 0.4164 0.5000; neighbours 5 Ge at 2.92–2.96 Å, 6 Ag at 3.12–3.28 Å, 6 Tm at 3.66–4.14 Å
Ag ×3 at 0.7494 0.7494 0.0000; neighbours 4 Ge at 2.68–2.72 Å, 2 Ag at 3.05 Å, 6 Tm at 3.12–3.28 Å
Ge ×2 at 0.6667 0.3333 0.0000; neighbours 3 Ag at 2.68 Å, 6 Tm at 2.96 Å
Ge ×1 at 0.0000 0.0000 0.5000; neighbours 6 Ag at 2.72 Å, 3 Tm at 2.92 Å
Volume 58.9 Å³ per formula unit, formation energy −2.09 eV per formula unit
Same arrangement of atoms: NdCdGa, MnRhGe, ZrOsAs, NaBaBi

### Y3Ag4Ge4
Space group Immm (No. 71), 22 atoms in the conventional cell
Cell: a = 4.284 Å, b = 7.030 Å, c = 14.317 Å
Y ×4 at 0.0000 0.0000 0.3737; neighbours 6 Ag at 3.08–3.23 Å, 8 Ge at 3.09–3.74 Å, 5 Y at 3.62–4.28 Å
Y ×2 at 0.0000 0.5000 0.5000; neighbours 6 Ge at 3.09 Å, 8 Ag at 3.53 Å, 6 Y at 3.95–4.28 Å
Ag ×8 at 0.5000 0.3026 0.3300; neighbours 4 Ge at 2.57–2.68 Å, 3 Ag at 2.77–3.22 Å, 5 Y at 3.08–3.53 Å
Ge ×4 at 0.5000 0.0000 0.2163; neighbours 6 Ag at 2.64–2.68 Å, 5 Y at 3.10–3.74 Å
Ge ×4 at 0.0000 0.6841 0.0000; neighbours 2 Ag at 2.57 Å, 1 Ge at 2.59 Å, 6 Y at 3.09 Å
Volume 215.6 Å³ per formula unit, formation energy −6.46 eV per formula unit